PdAu2N4Cl8 polymorphs (calculated, ±7 meV/atom)

1) P-1, 332.7 Å³ per formula unit, relative energy 1299 meV/atom; a = 6.829 Å, b = 7.262 Å, c = 7.917 Å, α = 97.8 °, β = 109.6 °, γ = 110.3 °
   Pd (0.000, 0.500, 0.500): 4 N at 2.08 Å, 2 Cl at 2.34 Å
   Au (0.426, 0.981, 0.231): 4 Cl at 2.25–2.34 Å
   N (0.871, 0.494, 0.705): 1 Pd at 2.08 Å
   N (0.738, 0.555, 0.321): 1 Pd at 2.08 Å
   Cl (0.827, 0.145, 0.369): 1 Pd at 2.34 Å, 1 Au at 2.34 Å
   Cl (0.464, 0.724, 0.064): 1 Au at 2.28 Å
   Cl (0.044, 0.807, 0.098): 1 Au at 2.25 Å
   Cl (0.392, 0.235, 0.403): 1 Au at 2.27 Å

2) P-1, 348.5 Å³ per formula unit, relative energy 0 meV/atom; a = 6.527 Å, b = 6.756 Å, c = 9.165 Å, α = 97.4 °, β = 109.1 °, γ = 109.0 °
   Pd (0.500, 0.000, 0.000): 4 Cl at 2.31 Å
   Au (0.154, 0.300, 0.116): 4 Cl at 2.24–2.35 Å
   N (0.202, 0.973, 0.447): 1 N at 1.10 Å
   N (0.692, 0.976, 0.423): 1 N at 1.10 Å
   Cl (0.779, 0.194, 0.913): 1 Pd at 2.31 Å, 1 Au at 2.35 Å
   Cl (0.291, 0.212, 0.921): 1 Pd at 2.31 Å, 1 Au at 2.34 Å
   Cl (0.512, 0.403, 0.310): 1 Au at 2.24 Å
   Cl (0.021, 0.395, 0.300): 1 Au at 2.25 Å

* * *

PdBi2O4 polymorphs

a) P4/ncc, 109.0 Å³ per formula unit, relative energy 0 meV/atom
   Bi: 6 O at 2.13–2.82 Å
   Pd: 4 O at 2.01 Å
   O: 1 Pd at 2.01 Å, 3 Bi at 2.13–2.82 Å

b) I4cm, 112.6 Å³ per formula unit, relative energy 89 meV/atom
   Bi: 4 O at 2.18–2.20 Å
   Pd: 4 O at 2.00 Å
   O: 1 Pd at 2.00 Å, 2 Bi at 2.18–2.20 Å

* * *

PdC2N2 polymorphs (±3 kJ/mol)

a) Cmce, 86.3 Å³ per formula unit, energy above the lowest 0.0 kJ/mol; a = 7.167 Å, b = 7.257 Å, c = 13.268 Å
   Pd (0.500, 0.596, 0.377): 2 C at 1.93 Å, 2 N at 2.01 Å
   C (0.687, 0.788, 0.377): 1 N at 1.16 Å, 1 Pd at 1.93 Å
   N (0.300, 0.401, 0.377): 1 C at 1.16 Å, 1 Pd at 2.01 Å
b) P2_1/c, 84.7 Å³ per formula unit, energy above the lowest 17.3 kJ/mol; a = 3.546 Å, b = 7.231 Å, c = 7.207 Å, β = 113.6 °
   Pd (0.000, 0.500, 0.500): 2 N at 1.96 Å, 2 C at 1.99 Å
   C (0.997, 0.694, 0.695): 1 N at 1.16 Å, 1 Pd at 1.99 Å
   N (0.996, 0.807, 0.807): 1 C at 1.16 Å, 1 Pd at 1.96 Å

* * *

PdCd3 polymorphs

A) P6_3/mmc, 71.9 Å³ per formula unit, energy above the lowest 0.0 kJ/mol; a = 5.901 Å, c = 4.769 Å
   Cd (0.341, 0.171, 0.750): 8 Cd at 2.88–3.02 Å, 4 Pd at 2.91–2.95 Å
   Pd (0.667, 0.333, 0.250): 12 Cd at 2.91–2.95 Å
B) I4/mmm, 71.9 Å³ per formula unit, energy above the lowest 2.2 kJ/mol; a = 4.090 Å, c = 8.600 Å
   Cd (0.000, 0.500, 0.250): 8 Cd at 2.89–2.97 Å, 4 Pd at 2.97 Å
   Cd (0.500, 0.500, 0.000): 4 Pd at 2.89 Å, 8 Cd at 2.97 Å
   Pd (0.500, 0.500, 0.500): 12 Cd at 2.89–2.97 Å
C) Pm-3m, 71.9 Å³ per formula unit, energy above the lowest 5.1 kJ/mol; a = 4.158 Å
   Cd (0.500, 0.000, 0.000): 4 Pd at 2.94 Å, 8 Cd at 2.94 Å
   Pd (0.500, 0.500, 0.500): 12 Cd at 2.94 Å

* * *

PdCl2 polymorphs (±1.9 kJ/mol)

1) R-3m, 68.3 Å³ per formula unit, relative energy 3.3 kJ/mol
   Pd: 4 Cl at 2.30 Å
   Cl: 2 Pd at 2.30 Å

2) Pnnm, 68.1 Å³ per formula unit, relative energy 3.8 kJ/mol
   Pd: 4 Cl at 2.30 Å
   Cl: 2 Pd at 2.30 Å

3) P2_1/c, 64.5 Å³ per formula unit, relative energy 0.0 kJ/mol
   Pd: 4 Cl at 2.30 Å
   Cl: 2 Pd at 2.30 Å

4) P-1, 68.6 Å³ per formula unit, relative energy 65.5 kJ/mol
   Pd: 4 Cl at 2.28–2.46 Å
   Cl: 0 to 3 Pd at 2.28–2.46 Å, 0 to 1 Cl at 1.99 Å

* * *

PdCu3 polymorphs (±3 kJ/mol)

a) Pm-3m, 49.5 Å³ per formula unit, relative energy 0.0 kJ/mol
   Cu: 8 Cu at 2.60 Å, 4 Pd at 2.60 Å
   Pd: 12 Cu at 2.60 Å
b) P4/mmm, 49.5 Å³ per formula unit, relative energy 0.2 kJ/mol
   Cu: 8 Cu at 2.59–2.61 Å, 4 Pd at 2.59–2.61 Å
   Pd: 12 Cu at 2.59–2.61 Å